Crystal structures (computed, machine-learned potential, ±0.05 eV per atom)

### Ba4CaCo8Gd3O22
Space group Fmm2 (No. 42), 152 atoms in the conventional cell
Cell: a = 7.652 Å, b = 14.982 Å, c = 15.696 Å
Ba ×8 at 0.5000 0.2520 0.6234; neighbours 12 O at 2.73–3.09 Å
Ba ×8 at 0.0000 0.2505 0.8764; neighbours 12 O at 2.72–3.06 Å
Ca ×4 at 0.5000 0.5000 0.6308; neighbours 10 O at 2.51–2.77 Å
Gd ×4 at 0.0000 0.5000 0.6351; neighbours 10 O at 2.45–2.58 Å
Gd ×4 at 0.5000 0.5000 0.8648; neighbours 10 O at 2.45–2.68 Å
Gd ×4 at 0.0000 0.5000 0.8652; neighbours 10 O at 2.47–2.54 Å
Co ×16 at 0.7502 0.6210 0.5007; neighbours 5 O at 1.84–1.96 Å
Co ×16 at 0.7490 0.6238 0.7485; neighbours 6 O at 1.86–2.15 Å
O ×8 at 0.0000 0.6179 0.7510; neighbours 2 Co at 1.92 Å, 2 Gd at 2.52–2.53 Å, 2 Ba at 2.79–2.84 Å
O ×8 at 0.5000 0.6138 0.7531; neighbours 2 Co at 1.91 Å, 1 Gd at 2.45 Å, 1 Ca at 2.57 Å, 2 Ba at 2.82–2.86 Å
O ×16 at 0.7561 0.6041 0.6170; neighbours 2 Co at 1.84–2.09 Å, 1 Gd at 2.45 Å, 1 Ca at 2.51 Å, 2 Ba at 2.90–2.91 Å
O ×16 at 0.2511 0.6014 0.8840; neighbours 2 Co at 1.85–2.15 Å, 2 Gd at 2.45 Å, 2 Ba at 2.94 Å
O ×8 at 0.5000 0.5923 0.9993; neighbours 2 Co at 1.96 Å, 2 Gd at 2.52–2.54 Å, 2 Ba at 3.06–3.09 Å
O ×8 at 0.0000 0.5960 0.9973; neighbours 2 Co at 1.95 Å, 1 Gd at 2.52 Å, 1 Ca at 2.54 Å, 2 Ba at 2.98–3.02 Å
O ×8 at 0.7500 0.7500 0.7497; neighbours 2 Co at 1.89 Å, 4 Ba at 2.75 Å
O ×8 at 0.7629 0.5000 0.7521; neighbours 2 Co at 1.86 Å, 3 Gd at 2.54–2.68 Å, 1 Ca at 2.77 Å
O ×8 at 0.2500 0.2500 0.9994; neighbours 2 Co at 1.93 Å, 4 Ba at 2.72 Å
Volume 449.8 Å³ per formula unit, formation energy -84.56 eV per formula unit

---

### Li3AlB2O6
Space group P-1 (No. 2), 24 atoms in the conventional cell
Cell: a = 4.883 Å, b = 6.715 Å, c = 8.265 Å, α = 68.43 °, β = 88.24 °, γ = 85.58 °
Li ×2 at 0.9624 0.3280 0.2278; neighbours 4 O at 1.94–2.10 Å
Li ×2 at 0.6726 0.6122 0.2950; neighbours 4 O at 1.85–2.02 Å
Li ×2 at 0.8894 0.2433 0.6192; neighbours 4 O at 1.92–2.15 Å
Al ×2 at 0.5498 0.0224 0.2246; neighbours 4 O at 1.73–1.79 Å
B ×2 at 0.4206 0.2282 0.4361; neighbours 3 O at 1.34–1.40 Å
B ×2 at 0.1916 0.7580 0.0882; neighbours 3 O at 1.33–1.40 Å
O ×2 at 0.7281 0.8269 0.4074; neighbours 1 B at 1.40 Å, 1 Al at 1.79 Å, 2 Li at 1.92–2.02 Å
O ×2 at 0.3390 0.6804 0.5832; neighbours 1 B at 1.34 Å, 3 Li at 1.85–2.10 Å
O ×2 at 0.2095 0.8168 0.9101; neighbours 1 B at 1.38 Å, 1 Al at 1.74 Å, 1 Li at 1.99 Å
O ×2 at 0.3778 0.8407 0.1685; neighbours 1 B at 1.40 Å, 1 Al at 1.73 Å, 2 Li at 2.02–2.08 Å
O ×2 at 0.0142 0.6247 0.1904; neighbours 1 B at 1.33 Å, 3 Li at 1.85–2.15 Å
O ×2 at 0.3139 0.1689 0.3080; neighbours 1 B at 1.39 Å, 1 Al at 1.75 Å, 1 Li at 1.95 Å
Volume 125.7 Å³ per formula unit, formation energy -32.90 eV per formula unit

---

### Li4Co2MnO7
Space group P1 (No. 1), 28 atoms in the conventional cell
Cell: a = 4.950 Å, b = 7.425 Å, c = 7.429 Å, α = 60.04 °, β = 83.99 °, γ = 71.31 °
Li ×1 at 0.5053 0.9152 0.2341; neighbours 6 O at 1.98–2.16 Å
Li ×1 at 0.5106 0.2020 0.3683; neighbours 6 O at 1.97–2.18 Å
Li ×1 at 0.5044 0.7870 0.6321; neighbours 6 O at 2.04–2.16 Å
Li ×1 at 0.5045 0.0741 0.7756; neighbours 6 O at 1.94–2.14 Å
Li ×1 at 0.4964 0.6430 0.0700; neighbours 6 O at 1.98–2.11 Å
Li ×1 at 0.4842 0.5122 0.5029; neighbours 6 O at 1.97–2.21 Å
Li ×1 at 0.4981 0.3652 0.9204; neighbours 6 O at 1.94–2.12 Å
Li ×1 at 0.9977 0.8503 0.4383; neighbours 6 O at 1.96–2.09 Å
Mn ×1 at 0.0001 0.9960 0.0039; neighbours 6 O at 1.85–1.93 Å, 1 Mn at 2.82 Å
Mn ×1 at 0.0048 0.2824 0.1469; neighbours 6 O at 1.85–1.95 Å, 1 Mn at 2.82 Å
Co ×1 at 0.9981 0.5729 0.2870; neighbours 6 O at 1.89–1.94 Å
Co ×1 at 0.9994 0.1422 0.5700; neighbours 6 O at 1.89–1.93 Å
Co ×1 at 0.9987 0.4318 0.7117; neighbours 6 O at 1.89–1.97 Å
Co ×1 at 0.9997 0.7165 0.8528; neighbours 6 O at 1.88–1.96 Å
O ×1 at 0.7781 0.8175 0.0380; neighbours 1 Mn at 1.89 Å, 2 Co at 1.92–1.96 Å, 3 Li at 2.11 Å
O ×1 at 0.7738 0.1156 0.1622; neighbours 2 Mn at 1.89 Å, 4 Li at 2.02–2.14 Å
O ×1 at 0.7706 0.6588 0.4679; neighbours 2 Co at 1.89 Å, 4 Li at 1.97–2.04 Å
O ×1 at 0.7725 0.9626 0.6173; neighbours 2 Co at 1.89 Å, 4 Li at 1.94–2.10 Å
O ×1 at 0.7810 0.5299 0.8956; neighbours 2 Co at 1.91–1.93 Å, 1 Mn at 1.95 Å, 3 Li at 2.08–2.12 Å
O ×1 at 0.7804 0.3839 0.3197; neighbours 1 Mn at 1.89 Å, 2 Co at 1.92–1.94 Å, 3 Li at 2.08–2.21 Å
O ×1 at 0.7814 0.2390 0.7522; neighbours 2 Co at 1.92–1.95 Å, 1 Mn at 1.93 Å, 3 Li at 2.05–2.15 Å
O ×1 at 0.2304 0.0571 0.3843; neighbours 1 Mn at 1.85 Å, 1 Co at 1.92 Å, 4 Li at 1.97–2.08 Å
O ×1 at 0.2152 0.3328 0.5335; neighbours 3 Co at 1.90–1.93 Å, 3 Li at 2.07–2.12 Å
O ×1 at 0.2191 0.9028 0.8182; neighbours 2 Co at 1.91–1.93 Å, 1 Mn at 1.93 Å, 3 Li at 2.08–2.16 Å
O ×1 at 0.2231 0.1804 0.9671; neighbours 2 Mn at 1.92 Å, 1 Co at 1.97 Å, 3 Li at 2.12–2.16 Å
O ×1 at 0.2270 0.7557 0.2342; neighbours 1 Mn at 1.85 Å, 1 Co at 1.91 Å, 4 Li at 1.98–2.08 Å
O ×1 at 0.2260 0.6021 0.6911; neighbours 2 Co at 1.88 Å, 4 Li at 1.94–2.11 Å
O ×1 at 0.2194 0.4710 0.1050; neighbours 1 Mn at 1.91 Å, 2 Co at 1.94 Å, 3 Li at 2.07–2.18 Å
Volume 111.8 Å³ per formula unit, formation energy -27.01 eV per formula unit

---

### Eu2IrGa3
Space group P6_3/mmc (No. 194), 12 atoms in the conventional cell
Cell: a = 5.654 Å, c = 8.619 Å
Eu ×4 at 0.3333 0.6667 0.4473; neighbours 9 Ga at 3.12–3.30 Å, 3 Ir at 3.30 Å, 4 Eu at 3.39 Å
Ga ×6 at 0.8408 0.6816 0.2500; neighbours 2 Ir at 2.66 Å, 4 Ga at 2.70–2.95 Å, 6 Eu at 3.12–3.30 Å
Ir ×2 at 0.0000 0.0000 0.0000; neighbours 6 Ga at 2.66 Å, 6 Eu at 3.30 Å
Volume 119.3 Å³ per formula unit, formation energy -3.82 eV per formula unit
Same arrangement of atoms: Zr2Ni3Si, Ta2Co3Si, Ta2Ni3Si, Mn2Cu3Ge

---

### NaCdN
Space group Pnma (No. 62), 12 atoms in the conventional cell
Cell: a = 7.771 Å, b = 3.925 Å, c = 6.057 Å
Na ×4 at 0.6009 0.2500 0.8676; neighbours 3 N at 2.45–2.47 Å
Cd ×4 at 0.6365 0.2500 0.4037; neighbours 4 N at 2.28–2.41 Å
N ×4 at 0.8396 0.2500 0.1318; neighbours 4 Cd at 2.28–2.41 Å, 3 Na at 2.45–2.47 Å
Volume 46.2 Å³ per formula unit, formation energy 0.84 eV per formula unit

---

### LaSiP3
Space group P1 (No. 1), 40 atoms in the conventional cell
Cell: a = 5.756 Å, b = 5.843 Å, c = 25.513 Å, α = 89.83 °, β = 89.98 °, γ = 89.99 °
La ×1 at 0.9974 0.0031 0.4093; neighbours 9 P at 3.03–3.36 Å, 2 Si at 3.85–3.89 Å, 5 La at 4.07–4.63 Å
La ×1 at 0.9998 0.5078 0.0979; neighbours 9 P at 2.96–3.19 Å, 2 Si at 3.72–3.75 Å, 5 La at 4.07–5.00 Å
La ×1 at 0.0043 0.5079 0.9020; neighbours 9 P at 2.96–3.19 Å, 2 Si at 3.73–3.79 Å, 5 La at 4.07–5.00 Å
La ×1 at 0.5103 0.5006 0.5976; neighbours 9 P at 2.97–3.20 Å, 2 Si at 3.69–3.78 Å, 5 La at 4.07–4.98 Å
La ×1 at 0.0020 0.0006 0.5908; neighbours 9 P at 3.00–3.34 Å, 2 Si at 3.84–3.90 Å, 5 La at 4.07–4.63 Å
La ×1 at 0.5063 0.5026 0.4025; neighbours 9 P at 2.94–3.21 Å, 2 Si at 3.74–3.77 Å, 5 La at 4.07–4.98 Å
La ×1 at 0.5000 0.9995 0.0903; neighbours 9 P at 3.01–3.35 Å, 2 Si at 3.84–3.88 Å, 5 La at 4.07–4.61 Å
La ×1 at 0.5042 0.0000 0.9095; neighbours 9 P at 3.01–3.36 Å, 2 Si at 3.85–3.88 Å, 5 La at 4.07–4.61 Å
Si ×1 at 0.0812 0.4172 0.2933; neighbours 4 P at 2.19–2.26 Å, 2 La at 3.74–3.85 Å
Si ×1 at 0.4232 0.4117 0.7928; neighbours 4 P at 2.18–2.26 Å, 2 La at 3.73–3.85 Å
Si ×1 at 0.0828 0.9205 0.2085; neighbours 4 P at 2.20–2.26 Å, 2 La at 3.75–3.88 Å
Si ×1 at 0.9205 0.0840 0.7914; neighbours 4 P at 2.20–2.25 Å, 2 La at 3.79–3.88 Å
Si ×1 at 0.5805 0.5905 0.2072; neighbours 4 P at 2.18–2.26 Å, 2 La at 3.72–3.84 Å
Si ×1 at 0.9230 0.5866 0.7066; neighbours 4 P at 2.19–2.26 Å, 2 La at 3.69–3.84 Å
Si ×1 at 0.5819 0.0881 0.2908; neighbours 4 P at 2.19–2.26 Å, 2 La at 3.77–3.89 Å
Si ×1 at 0.4209 0.9148 0.7091; neighbours 4 P at 2.19–2.25 Å, 2 La at 3.78–3.90 Å
P ×1 at 0.6979 0.6665 0.9996; neighbours 2 P at 2.26 Å, 4 La at 3.19–3.23 Å
P ×1 at 0.9698 0.5570 0.2156; neighbours 3 Si at 2.23–2.26 Å, 1 La at 3.02 Å
P ×1 at 0.4699 0.4519 0.2850; neighbours 3 Si at 2.23–2.26 Å, 1 La at 3.02 Å
P ×1 at 0.9719 0.0529 0.2876; neighbours 3 Si at 2.22–2.26 Å, 1 La at 3.12 Å
P ×1 at 0.5079 0.0052 0.6280; neighbours 1 Si at 2.19 Å, 4 La at 2.99–3.06 Å
P ×1 at 0.5066 0.5071 0.8733; neighbours 1 Si at 2.18 Å, 4 La at 2.96–3.10 Å
P ×1 at 0.6676 0.8080 0.5000; neighbours 2 P at 2.26 Å, 4 La at 3.20–3.22 Å
P ×1 at 0.2902 0.7025 0.4999; neighbours 2 P at 2.26–2.34 Å, 4 La at 3.02–3.35 Å
P ×1 at 0.5338 0.5510 0.7150; neighbours 3 Si at 2.23–2.26 Å, 1 La at 3.01 Å
P ×1 at 0.4974 0.4967 0.1266; neighbours 1 Si at 2.18 Å, 4 La at 2.96–3.08 Å
P ×1 at 0.2044 0.2941 0.0002; neighbours 2 P at 2.26–2.33 Å, 4 La at 3.02–3.36 Å
P ×1 at 0.0105 0.4957 0.6258; neighbours 1 Si at 2.19 Å, 4 La at 2.97–3.08 Å
P ×1 at 0.9965 0.0104 0.1271; neighbours 1 Si at 2.20 Å, 4 La at 3.00–3.05 Å
P ×1 at 0.4724 0.9556 0.2117; neighbours 3 Si at 2.22–2.25 Å, 1 La at 3.11 Å
P ×1 at 0.0339 0.4469 0.7844; neighbours 3 Si at 2.23–2.26 Å, 1 La at 3.03 Å
P ×1 at 0.2895 0.3018 0.5003; neighbours 2 P at 2.26–2.34 Å, 4 La at 3.02–3.36 Å
P ×1 at 0.4963 0.9979 0.3720; neighbours 1 Si at 2.19 Å, 4 La at 3.00–3.05 Å
P ×1 at 0.0020 0.5080 0.3744; neighbours 1 Si at 2.19 Å, 4 La at 2.94–3.08 Å
P ×1 at 0.5311 0.0468 0.7882; neighbours 3 Si at 2.22–2.25 Å, 1 La at 3.11 Å
P ×1 at 0.0312 0.9510 0.7123; neighbours 3 Si at 2.22–2.25 Å, 1 La at 3.12 Å
P ×1 at 0.0075 0.0013 0.8731; neighbours 1 Si at 2.20 Å, 4 La at 2.97–3.05 Å
P ×1 at 0.8003 0.2934 0.0002; neighbours 2 P at 2.26–2.33 Å, 4 La at 3.02–3.35 Å
P ×1 at 0.6670 0.1954 0.5004; neighbours 2 P at 2.26 Å, 4 La at 3.19–3.21 Å
P ×1 at 0.3057 0.6672 0.9999; neighbours 2 P at 2.26 Å, 4 La at 3.18–3.22 Å
Volume 107.3 Å³ per formula unit, formation energy -4.15 eV per formula unit

* * *

Crystal structures (±0.05 eV/atom)

### Cu6SnGe
Space group Pmm2 (No. 25), 8 atoms in the conventional cell
Cell: a = 4.231 Å, b = 5.434 Å, c = 4.598 Å
Cu ×2 at 0.5000 0.7369 0.1600; neighbours 8 Cu at 2.57–2.86 Å, 2 Ge at 2.60–2.67 Å, 2 Sn at 2.66 Å
Cu ×2 at 0.0000 0.2627 0.8318; neighbours 8 Cu at 2.58–2.85 Å, 2 Ge at 2.59 Å, 2 Sn at 2.67–2.74 Å
Cu ×1 at 0.0000 0.5000 0.3358; neighbours 8 Cu at 2.61–2.65 Å, 2 Ge at 2.61 Å, 2 Sn at 2.72 Å
Cu ×1 at 0.5000 0.0000 0.6894; neighbours 8 Cu at 2.59–2.82 Å, 2 Sn at 2.70 Å, 2 Ge at 2.72 Å
Sn ×1 at 0.0000 0.0000 0.3231; neighbours 12 Cu at 2.66–2.74 Å
Ge ×1 at 0.5000 0.5000 0.6679; neighbours 12 Cu at 2.59–2.72 Å
Volume 105.7 Å³ per formula unit, formation energy -0.055 eV/atom

### Mg6ZrCo
Space group Amm2 (No. 38), 16 atoms in the conventional cell
Cell: a = 4.812 Å, b = 6.071 Å, c = 11.101 Å
Mg ×4 at 0.5000 0.2574 0.0745; neighbours 8 Mg at 2.95–3.28 Å, 2 Zr at 2.99–3.34 Å, 2 Co at 3.10 Å
Mg ×2 at 0.5000 0.0000 0.3345; neighbours 10 Mg at 2.99–3.28 Å, 2 Zr at 3.05 Å
Mg ×4 at 0.0000 0.7436 0.4213; neighbours 8 Mg at 2.95–3.18 Å, 2 Co at 2.96–3.37 Å, 2 Zr at 3.09 Å
Mg ×2 at 0.0000 0.0000 0.1748; neighbours 10 Mg at 2.99–3.18 Å, 2 Co at 3.04 Å
Zr ×2 at 0.5000 0.5000 0.3089; neighbours 2 Co at 2.74 Å, 10 Mg at 2.99–3.34 Å
Co ×2 at 0.0000 0.5000 0.1901; neighbours 2 Zr at 2.74 Å, 10 Mg at 2.96–3.37 Å
Volume 162.2 Å³ per formula unit, formation energy 0.114 eV/atom